# Relaxed crystal structure (calculated, ±0.05 eV per atom)

### Na3RuH7
Space group P4_2/mnm (No. 136), 44 atoms in the conventional cell
Cell: a = 9.444 Å, c = 5.228 Å
Na ×8; neighbours 9 H at 2.29–2.87 Å
Na ×4; neighbours 10 H at 2.18–2.73 Å
H ×8; neighbours 1 Ru at 1.66 Å, 4 Na at 2.32–2.52 Å
H ×8; neighbours 1 Ru at 1.63 Å, 3 Na at 2.18–2.32 Å
H ×8; neighbours 1 Ru at 1.72 Å, 5 Na at 2.32–2.87 Å
H ×4; neighbours 1 Ru at 1.65 Å, 4 Na at 2.29–2.73 Å
Ru ×4; neighbours 7 H at 1.63–1.72 Å
Volume 116.6 Å³ per formula unit, formation energy -2.94 eV per formula unit


# Relaxed crystal structures (±1.2 kcal/mol per atom)

BaZn13
Space group Fm-3c (No. 226), 112 atoms in the conventional cell
Cell: a = 12.307 Å
Ba ×8 at 0.7500 0.7500 0.7500; neighbours 24 Zn at 3.58 Å
Zn ×96 at 0.1788 0.8800 0.0000; neighbours 10 Zn at 2.58–2.95 Å, 2 Ba at 3.58 Å
Zn ×8 at 0.0000 0.5000 0.0000; neighbours 12 Zn at 2.65 Å
Volume 233.0 Å³ per formula unit, formation energy -60 kcal/mol

K2H2C2O5
Space group C2/c (No. 15), 44 atoms in the conventional cell
Cell: a = 8.972 Å, b = 6.203 Å, c = 10.505 Å, β = 110.78 °
K ×8 at 0.8647 0.8368 0.8658; neighbours 9 O at 2.71–3.24 Å
H ×8 at 0.9651 0.4139 0.8082; neighbours 1 O at 0.98 Å
C ×8 at 0.7678 0.3258 0.9474; neighbours 2 O at 1.25 Å, 1 C at 1.57 Å
O ×8 at 0.8796 0.2682 0.9090; neighbours 1 C at 1.26 Å, 3 K at 2.71–2.97 Å
O ×8 at 0.6824 0.4892 0.9079; neighbours 1 C at 1.25 Å, 4 K at 2.78–2.91 Å
O ×4 at 0.0000 0.5092 0.7500; neighbours 2 H at 0.98 Å, 4 K at 2.85–3.24 Å
Volume 136.7 Å³ per formula unit, formation energy -402 kcal/mol

Ho4RuBr5
Space group P4_2/nnm (No. 134), 80 atoms in the conventional cell, origin choice 2
Cell: a = 11.516 Å, c = 16.802 Å
Ho ×8 at 0.6167 0.3833 0.8444; neighbours 3 Br at 2.97–3.08 Å
Ho ×16 at 0.6327 0.9179 0.8270; neighbours 5 Br at 2.87–3.09 Å
Ho ×8 at 0.6361 0.1361 0.9799; neighbours 5 Br at 2.89–3.07 Å
Ru ×8 at 0.6482 0.1482 0.8196; neighbours 3 Ru at 3.31 Å
Br ×8 at 0.6208 0.8792 0.0000; neighbours 4 Ho at 2.94–2.98 Å
Br ×8 at 0.3862 0.8862 0.8384; neighbours 3 Ho at 2.87–3.07 Å
Br ×8 at 0.3788 0.6212 0.9789; neighbours 3 Ho at 2.89–2.97 Å
Br ×16 at 0.6234 0.6508 0.8395; neighbours 4 Ho at 2.91–3.09 Å
Volume 278.5 Å³ per formula unit, formation energy -363 kcal/mol

CuLa2ZrO6
Space group P2_1/m (No. 11), 40 atoms in the conventional cell
Cell: a = 7.826 Å, b = 7.819 Å, c = 8.568 Å, β = 91.83 °
La ×2 at 0.7824 0.7500 0.7699; neighbours 11 O at 2.34–3.30 Å
La ×2 at 0.2925 0.7500 0.7600; neighbours 10 O at 2.43–3.22 Å
La ×2 at 0.7845 0.7500 0.2070; neighbours 8 O at 2.43–2.70 Å
La ×2 at 0.2717 0.7500 0.1940; neighbours 9 O at 2.37–2.90 Å
Zr ×2 at 0.0000 0.0000 0.5000; neighbours 6 O at 2.07–2.10 Å
Zr ×2 at 0.5000 0.0000 0.5000; neighbours 6 O at 2.06–2.10 Å
Cu ×2 at 0.0000 0.0000 0.0000; neighbours 6 O at 1.97–2.40 Å
Cu ×2 at 0.5000 0.0000 0.0000; neighbours 6 O at 1.99–2.38 Å
O ×2 at 0.5301 0.7500 0.0330; neighbours 2 Cu at 1.99 Å, 4 La at 2.45–3.04 Å
O ×2 at 0.0299 0.7500 0.5869; neighbours 2 Zr at 2.10 Å, 2 La at 2.49–2.53 Å
O ×4 at 0.2491 0.9682 0.9571; neighbours 2 Cu at 2.00 Å, 4 La at 2.43–3.23 Å
O ×2 at 0.9724 0.7500 0.9861; neighbours 2 Cu at 1.97 Å, 4 La at 2.34–3.22 Å
O ×4 at 0.4470 0.4456 0.2678; neighbours 1 Zr at 2.06 Å, 3 La at 2.37–2.81 Å, 1 Cu at 2.38 Å
O ×4 at 0.0614 0.9470 0.2719; neighbours 1 Zr at 2.07 Å, 3 La at 2.37–2.70 Å, 1 Cu at 2.40 Å
O ×2 at 0.4157 0.7500 0.4626; neighbours 2 Zr at 2.08 Å, 2 La at 2.53–2.75 Å
O ×4 at 0.7485 0.9464 0.4290; neighbours 2 Zr at 2.08 Å, 3 La at 2.47–3.30 Å
Volume 131.0 Å³ per formula unit, formation energy -739 kcal/mol